## Relaxed crystal structures (computed, from a machine-learned potential, ±3 kJ/mol per atom)

### NaSbO2
Space group P2_1/c (No. 14), 32 atoms in the conventional cell
Cell: a = 5.642 Å, b = 4.787 Å, c = 19.620 Å, β = 90.26 °
Na ×4 at 0.9495 0.3161 0.2030
Na ×4 at 0.5479 0.8161 0.2029
Sb ×4 at 0.4648 0.2947 0.0889
Sb ×4 at 0.0284 0.7947 0.0889
O ×4 at 0.3709 0.8913 0.0937
O ×4 at 0.1223 0.3913 0.0937
O ×4 at 0.5366 0.3233 0.1833
O ×4 at 0.9601 0.8233 0.1834
Volume 66.2 Å³ per formula unit, formation energy -651 kJ/mol

### NaSb3O8
Space group P2_1/c (No. 14), 24 atoms in the conventional cell
Cell: a = 5.649 Å, b = 4.772 Å, c = 10.438 Å, β = 97.40 °
Na ×2 at 0.0000 0.5000 0.5000
Sb ×2 at 0.5000 0.0000 0.5000
Sb ×4 at 0.7592 0.5222 0.7501
O ×4 at 0.7018 0.7077 0.5849
O ×4 at 0.2339 0.8520 0.5798
O ×4 at 0.5179 0.2235 0.6732
O ×4 at 0.0009 0.2947 0.6857
Volume 139.5 Å³ per formula unit, formation energy -1948 kJ/mol

### Na3SbO3
Space group I-43m (No. 217), 56 atoms in the conventional cell
Cell: a = 9.445 Å
Na ×24 at 0.1024 0.6218 0.6218
Sb ×8 at 0.8547 0.1453 0.8547
O ×24 at 0.1301 0.3507 0.1301
Volume 105.3 Å³ per formula unit, formation energy -1196 kJ/mol
Same arrangement of atoms: K3BiO3, Na3BiO3, Li3SbO3

### Na5SbO5
Space group C2/m (No. 12), 22 atoms in the conventional cell
Cell: a = 10.711 Å, b = 4.368 Å, c = 6.359 Å, β = 108.63 °
Na ×4 at 0.3210 0.0000 0.1421
Na ×4 at 0.3012 0.0000 0.6768
Na ×2 at 0.5000 0.5000 0.5000
Sb ×2 at 0.0000 0.0000 0.0000
O ×4 at 0.3684 0.5000 0.1551
O ×4 at 0.3572 0.5000 0.7080
O ×2 at 0.5000 0.0000 0.0000
Volume 141.0 Å³ per formula unit, formation energy -1885 kJ/mol

### NaSbO2
Space group C2/c (No. 15), 16 atoms in the conventional cell
Cell: a = 7.477 Å, b = 7.428 Å, c = 5.535 Å, β = 128.55 °
Na ×4 at 0.0000 0.3789 0.7500
Sb ×4 at 0.0000 0.8881 0.7500
O ×8 at 0.6992 0.5578 0.7451
Volume 60.1 Å³ per formula unit, formation energy -652 kJ/mol

### NaSbO12
Space group P1 (No. 1), 28 atoms in the conventional cell
Cell: a = 7.966 Å, b = 8.230 Å, c = 8.487 Å, α = 90.21 °, β = 110.66 °, γ = 115.98 °
Na ×1 at 0.8545 0.0892 0.9303
Na ×1 at 0.4048 0.3308 0.6017
Sb ×1 at 0.2938 0.7658 0.6967
Sb ×1 at 0.4929 0.6018 0.1891
O ×1 at 0.2006 0.7086 0.4365
O ×1 at 0.8504 0.5570 0.8203
O ×1 at 0.5732 0.1626 0.7709
O ×1 at 0.5358 0.1816 0.1863
O ×1 at 0.7031 0.7613 0.5357
O ×1 at 0.5737 0.6782 0.6183
O ×1 at 0.0229 0.1012 0.4434
O ×1 at 0.4022 0.0521 0.6375
O ×1 at 0.5805 0.8303 0.0541
O ×1 at 0.7734 0.8664 0.0983
O ×1 at 0.9889 0.5756 0.3631
O ×1 at 0.2449 0.7733 0.0978
O ×1 at 0.1022 0.2422 0.7989
O ×1 at 0.0891 0.3790 0.7369
O ×1 at 0.3202 0.4050 0.3230
O ×1 at 0.2164 0.6016 0.0793
O ×1 at 0.5752 0.8242 0.7158
O ×1 at 0.5155 0.1481 0.3186
O ×1 at 0.2676 0.4907 0.7013
O ×1 at 0.9075 0.5484 0.4731
O ×1 at 0.9191 0.1728 0.3770
O ×1 at 0.1974 0.2835 0.1768
O ×1 at 0.5954 0.8079 0.3821
O ×1 at 0.7988 0.5608 0.9372
Volume 229.8 Å³ per formula unit, formation energy -229 kJ/mol